## Relaxed crystal structure (calculated, machine-learned potential, ±0.05 eV/atom)

Ni6Ho3Al2H8
Space group I4/mmm (No. 139), 76 atoms in the conventional cell
Cell: a = 9.171 Å, c = 8.970 Å
Ho ×4 at 0.0000 0.0000 0.7087; neighbours 8 H at 2.12–2.79 Å
Ho ×8 at 0.7690 0.5000 0.5000; neighbours 7 H at 2.11–3.08 Å
Al ×8 at 0.2500 0.2500 0.7500; neighbours 2 H at 2.00 Å
Ni ×8 at 0.3266 0.3266 0.0000; neighbours 2 H at 1.66 Å
Ni ×16 at 0.0000 0.3403 0.6552; neighbours 3 H at 1.69–2.02 Å
H ×16 at 0.8798 0.8798 0.1304; neighbours 1 Al at 2.00 Å, 3 Ho at 2.11–2.12 Å
H ×8 at 0.0000 0.2249 0.5000; neighbours 4 Ni at 1.66–1.75 Å, 2 Ho at 2.79 Å
H ×4 at 0.0000 0.5000 0.2500; neighbours 4 Ni at 1.69 Å, 4 Ho at 3.08 Å
H ×4 at 0.5000 0.0000 0.0000; neighbours 4 Ni at 2.02 Å, 2 Ho at 2.12 Å
Volume 188.6 Å³ per formula unit, formation energy -0.462 eV/atom